Polymorphs of TmAu (calculated, ±1.3 kJ/mol)

A) Cmcm, 44.6 Å³ per formula unit, relative energy 0.0 kJ/mol; a = 3.627 Å, b = 10.785 Å, c = 4.565 Å
   Tm (0.500, 0.641, 0.750): 7 Au at 2.94–3.05 Å, 10 Tm at 3.63–4.57 Å
   Au (0.500, 0.914, 0.750): 2 Au at 2.94 Å, 7 Tm at 2.94–3.05 Å

B) Pm-3m, 43.1 Å³ per formula unit, relative energy 2.5 kJ/mol; a = 3.506 Å
   Tm (0.000, 0.000, 0.000): 8 Au at 3.04 Å, 6 Tm at 3.51 Å
   Au (0.500, 0.500, 0.500): 8 Tm at 3.04 Å


TmA4B4, A = Co, Rh and Ir, space group P4_2/nmc (No. 137) (±0.05 eV per atom)

compound  a (Å)  c (Å)  volume per formula unit (Å³)  A–B distance (Å)  formation energy from the elements (eV per formula unit)
TmCo4B4   4.983  6.933  86.1                          2.04              -4.23
TmRh4B4   5.279  7.358  102.5                         2.18              -5.16
TmIr4B4   5.349  7.377  105.6                         2.20              -4.12


Polymorphs of TmB2C2 (±7 meV/atom)

a) P4_2/mmc, 49.3 Å³ per formula unit, relative energy 173 meV/atom; a = 3.769 Å, c = 6.945 Å
   Tm (0.000, 0.000, 0.750): 8 C at 2.66 Å, 8 B at 2.69 Å, 6 Tm at 3.47–3.77 Å
   B (0.214, 0.500, 0.000): 2 C at 1.59 Å, 1 B at 1.62 Å, 4 Tm at 2.69 Å
   C (0.500, 0.188, 0.000): 1 C at 1.42 Å, 2 B at 1.59 Å, 4 Tm at 2.66 Å
b) P4/mbm, 48.6 Å³ per formula unit, relative energy 0 meV/atom; a = 5.309 Å, c = 3.446 Å
   Tm (0.000, 0.000, 0.000): 8 C at 2.63 Å, 8 B at 2.69 Å, 6 Tm at 3.45–3.75 Å
   B (0.137, 0.637, 0.500): 3 C at 1.51–1.59 Å, 4 Tm at 2.69 Å
   C (0.162, 0.338, 0.500): 3 B at 1.51–1.59 Å, 4 Tm at 2.63 Å


Polymorphs of Ba3Tm

a) P6_3/mmc, 228.5 Å³ per formula unit, relative energy 0 meV/atom
   Ba: 8 Ba at 4.26–4.37 Å, 4 Tm at 4.31 Å
   Tm: 12 Ba at 4.31 Å
b) I4/mmm, 229.5 Å³ per formula unit, relative energy 4 meV/atom
   Ba: 8 Ba at 4.33 Å, 4 Tm at 4.33 Å
   Ba: 4 Tm at 4.33 Å, 8 Ba at 4.33 Å
   Tm: 12 Ba at 4.33 Å


Polymorphs of BaTm2O4 (±1.1 kcal/mol)

a) Cmcm, 106.2 Å³ per formula unit, energy above the lowest 7.2 kcal/mol; a = 3.385 Å, b = 11.123 Å, c = 11.288 Å
   Ba: 9 O at 2.59–3.60 Å
   Tm: 6 O at 2.18–2.39 Å
   O: 2 to 4 Tm at 2.18–2.39 Å, 2 to 3 Ba at 2.59–3.60 Å
b) Pnma, 105.0 Å³ per formula unit, energy above the lowest 0.0 kcal/mol; a = 10.308 Å, b = 3.402 Å, c = 11.980 Å
   Ba: 8 O at 2.69–2.90 Å
   Tm: 6 O at 2.21–2.30 Å
   O: 3 Tm at 2.21–2.30 Å, 2 Ba at 2.69–2.90 Å
c) C2/c, 112.6 Å³ per formula unit, energy above the lowest 4.3 kcal/mol; a = 10.299 Å, b = 6.060 Å, c = 21.661 Å, β = 90.6 °
   Ba: 10 to 12 O at 2.61–3.60 Å
   Tm: 6 O at 2.14–2.74 Å
   O: 2 to 4 Tm at 2.14–2.74 Å, 0 to 4 Ba at 2.61–3.60 Å


Crystal structures (±3 kJ/mol per atom)

Ba4Cu6Tm2O13
Space group Fmmm (No. 69), 100 atoms in the conventional cell
Cell: a = 7.612 Å, b = 7.761 Å, c = 23.417 Å
Ba ×16 at 0.2410 0.0000 0.5967; neighbours 9 O at 2.68–2.98 Å
Tm ×8 at 0.7500 0.0000 0.7500; neighbours 8 O at 2.34–2.39 Å
Cu ×16 at 0.5000 0.7516 0.6816; neighbours 5 O at 1.92–2.46 Å
Cu ×8 at 0.5000 0.7415 0.5000; neighbours 3 O at 1.81–1.87 Å
O ×16 at 0.5000 0.7738 0.5768; neighbours 2 Cu at 1.81–2.46 Å, 4 Ba at 2.68–2.85 Å
O ×16 at 0.7500 0.7500 0.6907; neighbours 2 Cu at 1.92 Å, 2 Tm at 2.39 Å, 2 Ba at 2.94 Å
O ×8 at 0.5000 0.0000 0.6920; neighbours 2 Cu at 1.94 Å, 2 Tm at 2.34 Å, 2 Ba at 2.98 Å
O ×8 at 0.0000 0.0000 0.6887; neighbours 2 Cu at 1.96 Å, 2 Tm at 2.38 Å, 2 Ba at 2.83 Å
O ×4 at 0.5000 0.0000 0.0000; neighbours 2 Cu at 1.87 Å, 4 Ba at 2.91 Å
Volume 345.8 Å³ per formula unit, formation energy -5187 kJ/mol

Ba2Cu4TmO8
Space group Cmmm (No. 65), 30 atoms in the conventional cell
Cell: a = 3.847 Å, b = 27.020 Å, c = 3.816 Å
Ba ×4 at 0.5000 0.3654 0.5000; neighbours 10 O at 2.72–2.96 Å
Tm ×2 at 0.0000 0.0000 0.5000; neighbours 8 O at 2.36 Å
Cu ×4 at 0.0000 0.4395 0.0000; neighbours 5 O at 1.92–2.29 Å
Cu ×4 at 0.0000 0.2871 0.0000; neighbours 4 O at 1.83–1.93 Å
O ×4 at 0.5000 0.2822 0.0000; neighbours 3 Cu at 1.87–1.93 Å, 2 Ba at 2.95 Å
O ×4 at 0.5000 0.4486 0.0000; neighbours 2 Cu at 1.94 Å, 2 Tm at 2.36 Å, 2 Ba at 2.95 Å
O ×4 at 0.0000 0.4487 0.5000; neighbours 2 Cu at 1.92 Å, 2 Tm at 2.37 Å, 2 Ba at 2.96 Å
O ×4 at 0.0000 0.3549 0.0000; neighbours 2 Cu at 1.83–2.29 Å, 4 Ba at 2.72 Å
Volume 198.3 Å³ per formula unit, formation energy -2813 kJ/mol